# Crystal structures (computed, ±1.2 kcal/mol per atom)

### Sm2CuGa3
Space group Pmm2 (No. 25), 6 atoms in the conventional cell
Cell: a = 3.664 Å, b = 4.372 Å, c = 7.594 Å
Sm ×1 at 0.0000 0.0000 0.0035; neighbours 2 Cu at 3.09 Å, 10 Ga at 3.12–3.20 Å, 8 Sm at 3.66–4.42 Å
Sm ×1 at 0.0000 0.5000 0.4972; neighbours 8 Ga at 3.06–3.16 Å, 4 Cu at 3.12 Å, 8 Sm at 3.66–4.42 Å
Ga ×1 at 0.5000 0.5000 0.8360; neighbours 3 Ga at 2.57 Å, 6 Sm at 3.12–3.16 Å
Ga ×1 at 0.5000 0.5000 0.1743; neighbours 2 Cu at 2.49 Å, 1 Ga at 2.57 Å, 6 Sm at 3.06–3.13 Å
Ga ×1 at 0.5000 0.0000 0.6580; neighbours 1 Cu at 2.48 Å, 2 Ga at 2.57 Å, 6 Sm at 3.10–3.20 Å
Cu ×1 at 0.5000 0.0000 0.3309; neighbours 3 Ga at 2.48 Å, 6 Sm at 3.09–3.12 Å
Volume 121.7 Å³ per formula unit, formation energy -93 kcal/mol

---

### Na15Ca2Ta10Si15P3O72
Space group P1 (No. 1), 117 atoms in the conventional cell
Cell: a = 8.928 Å, b = 8.933 Å, c = 22.186 Å, α = 89.94 °, β = 89.70 °, γ = 60.02 °
Na: neighbours 5 to 8 O at 2.22–3.04 Å
Ca: neighbours 6 O at 2.18–2.43 Å
Ta: neighbours 6 O at 1.88–2.17 Å
Si: neighbours 4 O at 1.57–1.67 Å
P: neighbours 4 O at 1.50–1.56 Å
O: neighbours 0 to 1 Si at 1.57–1.67 Å, 0 to 1 Ta at 1.88–2.17 Å, 0 to 3 Na at 2.22–3.04 Å, 0 to 1 P at 1.50–1.56 Å, 0 to 1 Ca at 2.18–2.43 Å
Volume 1532.7 Å³ per formula unit, formation energy -7936 kcal/mol

---

### CaMg5
Space group R32 (No. 155), 18 atoms in the conventional cell
Cell: a = 5.713 Å, c = 16.366 Å
Ca ×3 at 0.3333 0.6667 0.1667; neighbours 12 Mg at 3.30–3.34 Å
Mg ×9 at 0.9924 0.6591 0.3333; neighbours 10 Mg at 3.22–3.34 Å, 2 Ca at 3.34 Å
Mg ×6 at 0.0000 0.0000 0.1669; neighbours 3 Ca at 3.30 Å, 9 Mg at 3.30–3.34 Å
Volume 154.2 Å³ per formula unit, formation energy 3 kcal/mol
Same arrangement of atoms: Mg5Te, Mg5Ga, Mg5Sn, Mg5Ti